Relaxed crystal structure (computed, machine-learned potential, ±0.03 eV per atom)

### K2ScCPO7
Space group P2_1/m (No. 11), 24 atoms in the conventional cell
Cell: a = 5.574 Å, b = 6.790 Å, c = 9.738 Å, β = 90.06 °
K ×4; neighbours 7 O at 2.53–3.25 Å
Sc ×2; neighbours 6 O at 2.06–2.15 Å
P ×2; neighbours 4 O at 1.53–1.55 Å
C ×2; neighbours 3 O at 1.24–1.31 Å
O ×2; neighbours 1 C at 1.24 Å, 2 K at 2.57 Å
O ×2; neighbours 1 C at 1.30 Å, 1 Sc at 2.15 Å, 2 K at 2.60 Å
O ×2; neighbours 1 C at 1.31 Å, 1 Sc at 2.11 Å, 2 K at 2.53 Å
O ×4; neighbours 1 P at 1.53 Å, 1 Sc at 2.13 Å, 2 K at 2.88–3.25 Å
O ×2; neighbours 1 P at 1.54 Å, 1 Sc at 2.07 Å, 2 K at 2.78 Å
O ×2; neighbours 1 P at 1.55 Å, 1 Sc at 2.06 Å, 2 K at 3.03 Å
Volume 184.3 Å³ per formula unit, formation energy -31.69 eV per formula unit

* * *

Relaxed crystal structures (±5 kJ/mol per atom)

### Na2Si2O5
Space group I4_1/a (No. 88), 72 atoms in the conventional cell
Cell: a = 12.245 Å, c = 6.953 Å
Na ×16; neighbours 5 O at 2.34–2.91 Å
Si ×16; neighbours 4 O at 1.58–1.64 Å
O ×16; neighbours 1 Si at 1.58 Å, 3 Na at 2.34–2.55 Å
O ×8; neighbours 2 Si at 1.61 Å
O ×16; neighbours 2 Si at 1.63–1.64 Å, 2 Na at 2.44–2.91 Å
Volume 130.3 Å³ per formula unit, formation energy -2426 kJ/mol

### Sr3Ru3N5
Space group P-1 (No. 2), 22 atoms in the conventional cell
Cell: a = 5.886 Å, b = 7.080 Å, c = 9.028 Å, α = 108.42 °, β = 104.47 °, γ = 94.68 °
Sr ×2; neighbours 6 N at 2.57–3.08 Å
Sr ×2; neighbours 7 N at 2.50–3.31 Å
Sr ×2; neighbours 6 N at 2.49–3.17 Å
Ru ×2; neighbours 4 N at 1.86–2.09 Å, 1 Ru at 2.54 Å
Ru ×2; neighbours 4 N at 1.95–2.13 Å, 2 Ru at 2.54–2.61 Å
Ru ×2; neighbours 4 N at 1.92–2.04 Å, 1 Ru at 2.61 Å
N ×2; neighbours 3 Ru at 1.97–2.04 Å, 4 Sr at 2.73–3.31 Å
N ×2; neighbours 2 Ru at 2.00–2.04 Å, 3 Sr at 2.51–2.59 Å
N ×2; neighbours 2 Ru at 2.02–2.09 Å, 4 Sr at 2.49–2.69 Å
N ×2; neighbours 3 Ru at 1.95–2.13 Å, 3 Sr at 2.70–2.79 Å
N ×2; neighbours 2 Ru at 1.86–1.92 Å, 5 Sr at 2.73–3.30 Å
Volume 170.1 Å³ per formula unit, formation energy -150 kJ/mol

### CSCl2
Space group P2_1/c (No. 14), 16 atoms in the conventional cell
Cell: a = 6.287 Å, b = 5.943 Å, c = 9.328 Å, β = 98.54 °
C ×4; neighbours 2 Cl at 1.77 Å, 2 S at 1.82 Å
S ×4; neighbours 2 C at 1.82 Å
Cl ×4; neighbours 1 C at 1.78 Å
Cl ×4; neighbours 1 C at 1.77 Å
Volume 86.2 Å³ per formula unit, formation energy -10 kJ/mol

### LiCoSiO4
Space group Pc (No. 7), 14 atoms in the conventional cell
Cell: a = 4.967 Å, b = 5.121 Å, c = 8.204 Å, β = 127.20 °
Li ×2; neighbours 4 O at 1.95–2.01 Å
Co ×2; neighbours 4 O at 1.85–1.86 Å
Si ×2; neighbours 4 O at 1.62 Å
O ×2; neighbours 1 Si at 1.62 Å, 1 Co at 1.85 Å, 1 Li at 2.01 Å
O ×2; neighbours 1 Si at 1.63 Å, 1 Co at 1.86 Å, 1 Li at 1.95 Å
O ×2; neighbours 1 Si at 1.63 Å, 1 Co at 1.85 Å, 1 Li at 2.00 Å
O ×2; neighbours 1 Si at 1.63 Å, 1 Co at 1.85 Å, 1 Li at 1.96 Å
Volume 83.1 Å³ per formula unit, formation energy -1508 kJ/mol